Relaxed crystal structures (calculated, machine-learned potential, ±5 kJ/mol per atom)

MgSc
Space group Pm-3m (No. 221), 2 atoms in the conventional cell
Cell: a = 3.584 Å
Mg ×1; neighbours 8 Sc at 3.10 Å
Sc ×1; neighbours 8 Mg at 3.10 Å, 6 Sc at 3.58 Å
Volume 46.0 Å³ per formula unit, formation energy -9 kJ/mol
Same arrangement of atoms: YbIn, ErP, MgEr, GdZn

---

Li2V2P3O12
Space group P2_1/c (No. 14), 76 atoms in the conventional cell
Cell: a = 8.315 Å, b = 8.527 Å, c = 14.591 Å, β = 124.67 °
Li ×4; neighbours 4 O at 1.93–2.05 Å
Li ×4; neighbours 4 O at 1.90–2.00 Å
V ×4; neighbours 6 O at 1.87–1.99 Å
V ×4; neighbours 6 O at 1.93–2.06 Å
P ×4; neighbours 4 O at 1.52–1.53 Å
P ×4; neighbours 4 O at 1.50–1.55 Å
P ×4; neighbours 4 O at 1.52–1.54 Å
O ×4; neighbours 1 P at 1.53 Å, 1 V at 1.95 Å, 1 Li at 1.95 Å
O ×4; neighbours 1 P at 1.54 Å, 1 V at 1.88 Å
O ×4; neighbours 1 P at 1.53 Å, 1 V at 1.87 Å
O ×4; neighbours 1 P at 1.54 Å, 1 V at 1.95 Å, 1 Li at 2.00 Å
O ×4; neighbours 1 P at 1.53 Å, 1 V at 1.87 Å
O ×4; neighbours 1 P at 1.50 Å, 1 V at 1.93 Å
O ×4; neighbours 1 P at 1.55 Å, 1 Li at 1.93 Å, 1 V at 1.99 Å
O ×4; neighbours 1 P at 1.54 Å, 2 Li at 1.96–2.05 Å, 1 V at 2.06 Å
O ×4; neighbours 1 P at 1.52 Å, 1 Li at 1.96 Å, 1 V at 2.00 Å
O ×4; neighbours 1 P at 1.52 Å, 1 Li at 1.90 Å, 1 V at 2.01 Å
O ×4; neighbours 1 P at 1.52 Å, 1 V at 1.93 Å
O ×4; neighbours 1 P at 1.55 Å, 1 Li at 1.96 Å, 1 V at 1.98 Å
Volume 212.7 Å³ per formula unit, formation energy -4744 kJ/mol

---

Na2GeO9
Space group P2_1 (No. 4), 24 atoms in the conventional cell
Cell: a = 6.152 Å, b = 6.523 Å, c = 9.647 Å, β = 102.22 °
Na ×2; neighbours 5 O at 2.18–3.02 Å
Na ×2; neighbours 6 O at 2.26–2.83 Å
Ge ×2; neighbours 4 O at 1.67–1.94 Å
O ×2; neighbours 1 Ge at 1.68 Å, 2 Na at 2.18–2.21 Å
O ×2; neighbours 1 O at 1.50 Å, 1 Ge at 1.86 Å, 1 Na at 2.52 Å
O ×2; neighbours 1 Ge at 1.67 Å, 2 Na at 2.26–2.29 Å
O ×2; neighbours 1 O at 1.33 Å, 1 Ge at 1.94 Å, 1 Na at 2.36 Å
O ×2; neighbours 2 O at 1.26–1.50 Å, 1 Na at 3.02 Å
O ×2; neighbours 1 O at 1.20 Å, 1 Na at 2.83 Å
O ×2; neighbours 1 O at 1.20 Å
O ×2; neighbours 1 O at 1.26 Å, 1 Na at 2.50 Å
O ×2; neighbours 1 O at 1.33 Å, 2 Na at 2.39–2.59 Å
Volume 189.2 Å³ per formula unit, formation energy -901 kJ/mol

---

Na2Zn2S3O12
Space group C2/c (No. 15), 76 atoms in the conventional cell
Cell: a = 15.031 Å, b = 8.675 Å, c = 8.745 Å, β = 124.29 °
Na ×4; neighbours 8 O at 2.37–2.67 Å
Na ×4; neighbours 6 O at 2.37–2.48 Å
Zn ×8; neighbours 6 O at 1.99–2.18 Å
S ×8; neighbours 4 O at 1.46–1.48 Å
S ×4; neighbours 4 O at 1.45–1.48 Å
O ×8; neighbours 1 S at 1.46 Å, 1 Zn at 2.02 Å, 1 Na at 2.67 Å
O ×8; neighbours 1 S at 1.45 Å, 1 Zn at 1.99 Å
O ×8; neighbours 1 S at 1.48 Å, 1 Zn at 2.11 Å, 1 Na at 2.37 Å
O ×8; neighbours 1 S at 1.46 Å, 1 Zn at 2.08 Å, 1 Na at 2.45 Å
O ×8; neighbours 1 S at 1.48 Å, 1 Zn at 2.11 Å, 2 Na at 2.37–2.43 Å
O ×8; neighbours 1 S at 1.48 Å, 1 Zn at 2.18 Å, 2 Na at 2.41–2.48 Å
Volume 235.5 Å³ per formula unit, formation energy -3377 kJ/mol

---

NaLuO2
Space group R-3m (No. 166), 12 atoms in the conventional cell
Cell: a = 3.317 Å, c = 16.409 Å
Na ×3; neighbours 6 O at 2.48 Å
Lu ×3; neighbours 6 O at 2.24 Å
O ×6; neighbours 3 Lu at 2.24 Å, 3 Na at 2.48 Å
Volume 52.1 Å³ per formula unit, formation energy -1220 kJ/mol
Same arrangement of atoms: CeNdN2, CaEuO2, NaSmO2, U2CS

---

PmSmAl2
Space group Fm-3m (No. 225), 16 atoms in the conventional cell
Cell: a = 7.273 Å
Pm ×4; neighbours 8 Al at 3.15 Å, 6 Sm at 3.64 Å
Sm ×4; neighbours 8 Al at 3.15 Å, 6 Pm at 3.64 Å
Al ×8; neighbours 4 Sm at 3.15 Å, 4 Pm at 3.15 Å
Volume 96.2 Å³ per formula unit, formation energy -173 kJ/mol
Same arrangement of atoms: PuAu2Zn, EuAu2In, NaYbAu2, SmTmZn2